# Relaxed crystal structures (calculated, ±0.04 eV/atom)

### Lu2S3O15
Space group Cmc2_1 (No. 36), 160 atoms in the conventional cell
Cell: a = 13.636 Å, b = 18.370 Å, c = 9.316 Å
Lu ×4 at 0.5000 0.8667 0.4937; neighbours 6 O at 2.20 Å
Lu ×4 at 0.5000 0.4036 0.4907; neighbours 8 O at 2.27–2.40 Å
Lu ×8 at 0.3136 0.1613 0.4436; neighbours 8 O at 2.09–2.99 Å
S ×8 at 0.7515 0.8378 0.5718; neighbours 4 O at 1.45–1.48 Å
S ×4 at 0.5000 0.7422 0.7624; neighbours 4 O at 1.44–1.47 Å
S ×4 at 0.5000 0.4988 0.7401; neighbours 4 O at 1.47 Å
S ×4 at 0.5000 0.2150 0.6683; neighbours 4 O at 1.44–1.48 Å
S ×4 at 0.5000 0.9610 0.8329; neighbours 4 O at 1.46 Å
O ×8 at 0.7479 0.7606 0.5262; neighbours 1 S at 1.48 Å, 1 Lu at 2.17 Å
O ×8 at 0.6606 0.8727 0.5209; neighbours 1 S at 1.47 Å, 1 Lu at 2.21 Å
O ×8 at 0.8365 0.8742 0.5118; neighbours 1 S at 1.45 Å, 1 Lu at 2.30 Å
O ×8 at 0.7552 0.8409 0.7297; neighbours 1 S at 1.47 Å, 1 Lu at 2.20 Å
O ×4 at 0.5000 0.7619 0.6104; neighbours 1 S at 1.46 Å, 1 Lu at 2.21 Å
O ×4 at 0.5000 0.6643 0.7823; neighbours 1 S at 1.44 Å, 1 Lu at 2.31 Å
O ×8 at 0.4125 0.7738 0.8292; neighbours 1 S at 1.47 Å, 1 Lu at 2.09 Å
O ×4 at 0.5000 0.4182 0.7372; neighbours 1 S at 1.48 Å, 1 Lu at 2.31 Å
O ×4 at 0.5000 0.5177 0.5853; neighbours 1 S at 1.48 Å, 1 Lu at 2.27 Å
O ×8 at 0.0857 0.0289 0.8157; neighbours 1 S at 1.47 Å, 1 Lu at 2.36 Å
O ×4 at 0.5000 0.2866 0.6042; neighbours 1 S at 1.44 Å, 1 Lu at 2.40 Å
O ×4 at 0.5000 0.2177 0.8259; neighbours 1 S at 1.47 Å, 1 Lu at 2.20 Å
O ×8 at 0.4125 0.1733 0.6242; neighbours 1 S at 1.48 Å, 1 Lu at 2.17 Å
O ×4 at 0.5000 0.9399 0.6814; neighbours 1 S at 1.46 Å, 1 Lu at 2.21 Å
O ×4 at 0.5000 0.0406 0.8447; neighbours 1 S at 1.47 Å, 1 Lu at 2.20 Å
O ×8 at 0.5889 0.9325 0.9024; neighbours 1 S at 1.47 Å, 1 Lu at 2.21 Å
O ×8 at 0.5979 0.6380 0.4779; neighbours 1 O at 1.21 Å, 1 Lu at 2.99 Å
O ×8 at 0.2455 0.1464 0.7009; neighbours 1 Lu at 2.59 Å
O ×8 at 0.1587 0.0908 0.4618; neighbours 1 O at 1.21 Å, 1 Lu at 2.48 Å
Volume 291.7 Å³ per formula unit, formation energy -1.857 eV/atom

### Lu2S3O20
Space group P-1 (No. 2), 50 atoms in the conventional cell
Cell: a = 6.460 Å, b = 9.641 Å, c = 13.012 Å, α = 106.42 °, β = 90.12 °, γ = 108.34 °
Lu ×2 at 0.8128 0.6762 0.6608; neighbours 7 O at 2.18–2.92 Å
Lu ×2 at 0.1583 0.3275 0.8407; neighbours 7 O at 2.18–2.80 Å
S ×2 at 0.7399 0.5034 0.8753; neighbours 4 O at 1.46 Å
S ×2 at 0.2399 0.5003 0.6255; neighbours 4 O at 1.46 Å
S ×2 at 0.9766 0.0023 0.7501; neighbours 4 O at 1.48 Å
O ×2 at 0.3053 0.6482 0.9185; neighbours 1 O at 1.21 Å, 1 Lu at 2.80 Å
O ×2 at 0.6195 0.3433 0.5850; neighbours 1 O at 1.21 Å, 1 Lu at 2.92 Å
O ×2 at 0.2740 0.7399 0.8792; neighbours 1 O at 1.21 Å
O ×2 at 0.5741 0.2523 0.6356; neighbours 1 O at 1.21 Å
O ×2 at 0.5163 0.4055 0.8781; neighbours 1 S at 1.46 Å, 1 Lu at 2.20 Å
O ×2 at 0.0747 0.5767 0.6449; neighbours 1 S at 1.46 Å, 1 Lu at 2.18 Å
O ×2 at 0.8289 0.6090 0.9829; neighbours 1 S at 1.47 Å, 1 Lu at 2.20 Å
O ×2 at 0.2014 0.3965 0.5156; neighbours 1 S at 1.46 Å, 1 Lu at 2.19 Å
O ×2 at 0.8928 0.1029 0.8349; neighbours 1 S at 1.48 Å, 1 Lu at 2.28 Å
O ×2 at 0.8141 0.9110 0.6558; neighbours 1 S at 1.48 Å, 1 Lu at 2.28 Å
O ×2 at 0.7388 0.5918 0.8007; neighbours 1 S at 1.46 Å, 1 Lu at 2.19 Å
O ×2 at 0.2286 0.4119 0.7012; neighbours 1 S at 1.46 Å, 1 Lu at 2.18 Å
O ×2 at 0.4570 0.6169 0.6411; neighbours 1 S at 1.47 Å, 1 Lu at 2.18 Å
O ×2 at 0.8780 0.4075 0.8394; neighbours 1 S at 1.46 Å, 1 Lu at 2.18 Å
O ×2 at 0.2712 0.0641 0.0132; neighbours 1 O at 1.21 Å
O ×2 at 0.2281 0.9274 0.5047; neighbours 1 O at 1.21 Å
O ×2 at 0.2374 0.8560 0.5661; neighbours 1 O at 1.21 Å
O ×2 at 0.3495 0.1206 0.9446; neighbours 1 O at 1.21 Å
O ×2 at 0.0305 0.8847 0.7869; neighbours 1 S at 1.48 Å, 1 Lu at 2.25 Å
O ×2 at 0.1725 0.1099 0.7230; neighbours 1 S at 1.48 Å, 1 Lu at 2.25 Å
Volume 367.1 Å³ per formula unit, formation energy -1.600 eV/atom

### TlLuS2O9
Space group P2_1/c (No. 14), 52 atoms in the conventional cell
Cell: a = 9.893 Å, b = 7.813 Å, c = 9.906 Å, β = 118.15 °
Lu ×4 at 0.2584 0.6400 0.5494; neighbours 8 O at 2.24–2.39 Å
Tl ×4 at 0.7663 0.6416 0.8135; neighbours 8 O at 2.33–3.12 Å
S ×4 at 0.0554 0.8825 0.1932; neighbours 4 O at 1.46–1.48 Å
S ×4 at 0.4992 0.7872 0.9129; neighbours 4 O at 1.46–1.49 Å
O ×4 at 0.4328 0.2173 0.4328; neighbours 1 S at 1.46 Å, 1 Tl at 2.55 Å
O ×4 at 0.1000 0.8209 0.3482; neighbours 1 S at 1.46 Å, 1 Lu at 2.34 Å
O ×4 at 0.4426 0.6544 0.7936; neighbours 1 S at 1.47 Å, 1 Lu at 2.24 Å, 1 Tl at 3.12 Å
O ×4 at 0.3649 0.6062 0.3906; neighbours 1 S at 1.49 Å, 1 Lu at 2.28 Å, 1 Tl at 2.65 Å
O ×4 at 0.3101 0.9396 0.5629; neighbours 1 Tl at 2.33 Å, 1 Lu at 2.39 Å
O ×4 at 0.0653 0.7429 0.0969; neighbours 1 S at 1.48 Å, 1 Lu at 2.36 Å, 1 Tl at 3.07 Å
O ×4 at 0.1576 0.0172 0.1883; neighbours 1 S at 1.48 Å, 1 Lu at 2.39 Å, 1 Tl at 2.77 Å
O ×4 at 0.8970 0.9473 0.1300; neighbours 1 S at 1.48 Å, 1 Lu at 2.28 Å, 1 Tl at 2.77 Å
O ×4 at 0.3897 0.3892 0.6127; neighbours 1 S at 1.47 Å, 1 Lu at 2.27 Å, 1 Tl at 2.78 Å
Volume 168.8 Å³ per formula unit, formation energy -1.754 eV/atom

### LuU2S3O2
Space group I4/mmm (No. 139), 16 atoms in the conventional cell
Cell: a = 3.793 Å, c = 20.690 Å
Lu ×2 at 0.0000 0.0000 0.0000; neighbours 6 S at 2.63–2.68 Å
U ×4 at 0.5000 0.5000 0.8150; neighbours 4 O at 2.33 Å, 4 S at 2.94 Å
S ×4 at 0.5000 0.5000 0.6272; neighbours 1 Lu at 2.63 Å, 4 U at 2.94 Å
S ×2 at 0.5000 0.5000 0.0000; neighbours 4 Lu at 2.68 Å
O ×4 at 0.5000 0.0000 0.7500; neighbours 4 U at 2.33 Å
Volume 148.8 Å³ per formula unit, formation energy -2.775 eV/atom

### YbLuSO2
Space group P3m1 (No. 156), 5 atoms in the conventional cell
Cell: a = 3.700 Å, c = 6.472 Å
Yb ×1 at 0.0000 0.0000 0.2823; neighbours 4 O at 2.21–2.25 Å, 3 S at 2.82 Å
Lu ×1 at 0.6667 0.3333 0.7174; neighbours 4 O at 2.21–2.24 Å, 3 S at 2.81 Å
S ×1 at 0.3333 0.6667 0.9990; neighbours 3 Lu at 2.81 Å, 3 Yb at 2.82 Å
O ×1 at 0.6667 0.3333 0.3708; neighbours 3 Yb at 2.21 Å, 1 Lu at 2.24 Å
O ×1 at 0.0000 0.0000 0.6304; neighbours 3 Lu at 2.21 Å, 1 Yb at 2.25 Å
Volume 76.7 Å³ per formula unit, formation energy -3.414 eV/atom

### Lu3SbO7
Space group Cmcm (No. 63), 44 atoms in the conventional cell
Cell: a = 7.286 Å, b = 10.287 Å, c = 7.323 Å
Lu ×8 at 0.7337 0.7342 0.2500; neighbours 7 O at 2.15–2.39 Å
Lu ×4 at 0.5000 0.0000 0.0000; neighbours 8 O at 2.27–2.56 Å
Sb ×4 at 0.5000 0.5000 0.0000; neighbours 6 O at 1.95–1.97 Å
O ×4 at 0.5000 0.8622 0.2500; neighbours 4 Lu at 2.15–2.32 Å
O ×4 at 0.5000 0.5711 0.2500; neighbours 2 Sb at 1.97 Å, 2 Lu at 2.39 Å
O ×16 at 0.8014 0.8746 0.0306; neighbours 1 Sb at 1.95 Å, 3 Lu at 2.22–2.56 Å
O ×4 at 0.5000 0.1308 0.2500; neighbours 4 Lu at 2.21–2.27 Å
Volume 137.2 Å³ per formula unit, formation energy -3.327 eV/atom

# Relaxed crystal structures (±0.03 eV per atom)

### Lu2Sb2O7
Space group Ima2 (No. 46), 44 atoms in the conventional cell
Cell: a = 7.427 Å, b = 6.984 Å, c = 10.598 Å
Lu ×4 at 0.7500 0.2518 0.5267; neighbours 7 O at 2.20–2.36 Å
Lu ×4 at 0.0000 0.5000 0.7816; neighbours 8 O at 2.18–2.62 Å
Sb ×4 at 0.2500 0.2850 0.5136; neighbours 4 O at 1.99–2.39 Å
Sb ×4 at 0.0000 0.0000 0.7475; neighbours 6 O at 1.94–2.03 Å
O ×8 at 0.9704 0.7155 0.1211; neighbours 2 Sb at 2.03–2.05 Å, 2 Lu at 2.32–2.62 Å
O ×8 at 0.0296 0.7029 0.3720; neighbours 1 Sb at 1.95 Å, 2 Lu at 2.30–2.34 Å
O ×4 at 0.2500 0.5248 0.6744; neighbours 3 Lu at 2.18–2.21 Å, 1 Sb at 2.39 Å
O ×4 at 0.7500 0.0401 0.7009; neighbours 2 Sb at 1.94 Å, 1 Lu at 2.36 Å
O ×4 at 0.7500 0.9715 0.4317; neighbours 1 Sb at 1.99 Å, 3 Lu at 2.20–2.45 Å
Volume 137.4 Å³ per formula unit, formation energy -29.49 eV per formula unit

### LuSbO4
Space group P2_1/c (No. 14), 24 atoms in the conventional cell
Cell: a = 7.483 Å, b = 5.248 Å, c = 7.367 Å, β = 98.37 °
Lu ×4 at 0.1456 0.2750 0.8866; neighbours 8 O at 2.16–2.87 Å
Sb ×4 at 0.6633 0.2314 0.3087; neighbours 6 O at 1.93–2.00 Å
O ×4 at 0.4309 0.0949 0.8100; neighbours 2 Sb at 1.96–2.00 Å, 1 Lu at 2.47 Å
O ×4 at 0.3308 0.6135 0.9375; neighbours 2 Sb at 1.96–1.99 Å, 1 Lu at 2.25 Å
O ×4 at 0.8885 0.0246 0.3252; neighbours 1 Sb at 1.99 Å, 3 Lu at 2.18–2.54 Å
O ×4 at 0.1795 0.4849 0.6167; neighbours 1 Sb at 1.93 Å, 3 Lu at 2.16–2.87 Å
Volume 71.6 Å³ per formula unit, formation energy -16.30 eV per formula unit

### LuScO3
Space group Pnma (No. 62), 20 atoms in the conventional cell
Cell: a = 5.641 Å, b = 7.852 Å, c = 5.330 Å
Lu ×4 at 0.9355 0.2500 0.0221; neighbours 8 O at 2.17–2.86 Å
Sc ×4 at 0.5000 0.0000 0.0000; neighbours 6 O at 2.06–2.13 Å
O ×4 at 0.4365 0.7500 0.1377; neighbours 2 Sc at 2.13 Å, 2 Lu at 2.17–2.26 Å
O ×8 at 0.1922 0.4280 0.1885; neighbours 2 Sc at 2.06–2.08 Å, 3 Lu at 2.20–2.86 Å
Volume 59.0 Å³ per formula unit, formation energy -19.73 eV per formula unit